Polymorphs of Li2Mg11W12O48 (calculated, from a machine-learned potential, ±50 kJ/mol)

A) Pm, 932.0 Å³ per formula unit, energy above the lowest 36.9 kJ/mol; a = 5.134 Å, b = 10.589 Å, c = 17.146 Å, β = 90.8 °
   Li: 6 O at 2.02–2.24 Å
   Mg: 6 O at 1.99–2.24 Å
   W: 4 to 5 O at 1.73–2.62 Å
   O: 1 to 2 W at 1.73–2.62 Å, 0 to 2 Mg at 1.99–2.24 Å, 0 to 1 Li at 2.02–2.24 Å

B) Pm, 942.4 Å³ per formula unit, energy above the lowest 0.0 kJ/mol; a = 10.267 Å, b = 10.560 Å, c = 17.388 Å, β = 91.3 °
   Li: 6 O at 2.01–2.27 Å
   Mg: 6 O at 1.96–2.24 Å
   W: 4 to 5 O at 1.71–2.73 Å
   O: 1 to 2 W at 1.71–2.73 Å, 0 to 2 Mg at 1.96–2.24 Å, 0 to 1 Li at 2.01–2.27 Å

* * *

Polymorphs of Li2Mg3Ti6O16 (±4 kcal/mol)

A) P2_1, 292.1 Å³ per formula unit, relative energy 0.0 kcal/mol
   Li: 4 to 6 O at 1.96–2.15 Å
   Mg: 4 O at 1.95–1.97 Å
   Ti: 6 O at 1.83–2.08 Å
   O: 2 to 3 Ti at 1.83–2.08 Å, 0 to 1 Mg at 1.95–1.97 Å, 0 to 2 Li at 1.96–2.15 Å
B) P2_1, 291.9 Å³ per formula unit, relative energy 1.3 kcal/mol
   Li: 4 to 6 O at 1.96–2.15 Å
   Mg: 4 O at 1.94–1.98 Å
   Ti: 6 O at 1.80–2.11 Å
   O: 2 to 3 Ti at 1.80–2.11 Å, 0 to 1 Mg at 1.94–1.98 Å, 0 to 2 Li at 1.96–2.15 Å